Crystal structures (computed, ±0.03 eV/atom)

NaSb5O8
Space group P-1 (No. 2), 28 atoms in the conventional cell
Cell: a = 7.136 Å, b = 7.279 Å, c = 9.649 Å, α = 73.50 °, β = 73.84 °, γ = 85.16 °
Na ×2 at 0.7505 0.4353 0.9678; neighbours 7 O at 2.30–2.90 Å
Sb ×2 at 0.4583 0.1732 0.2769; neighbours 3 O at 1.95–2.03 Å
Sb ×2 at 0.2528 0.0641 0.0273; neighbours 4 O at 1.95–2.27 Å
Sb ×2 at 0.4629 0.6029 0.3305; neighbours 4 O at 1.97–2.28 Å
Sb ×2 at 0.8921 0.2363 0.3355; neighbours 3 O at 1.95–2.00 Å
Sb ×2 at 0.0308 0.3033 0.6596; neighbours 4 O at 1.96–2.45 Å
O ×2 at 0.9277 0.5149 0.2355; neighbours 2 Sb at 1.96–1.99 Å, 1 Na at 2.55 Å
O ×2 at 0.1762 0.5442 0.4261; neighbours 3 Sb at 1.99–2.45 Å
O ×2 at 0.1863 0.8081 0.1613; neighbours 2 Sb at 1.95–1.99 Å, 1 Na at 2.39 Å
O ×2 at 0.1467 0.1961 0.1951; neighbours 2 Sb at 2.00–2.05 Å, 1 Na at 2.74 Å
O ×2 at 0.4566 0.4480 0.1824; neighbours 2 Sb at 1.95–2.07 Å, 2 Na at 2.30–2.52 Å
O ×2 at 0.5559 0.3568 0.4404; neighbours 2 Sb at 1.97–2.28 Å
O ×2 at 0.2466 0.8202 0.7952; neighbours 2 Sb at 1.95–2.03 Å, 1 Na at 2.51 Å
O ×2 at 0.5048 0.8944 0.9192; neighbours 3 Sb at 2.01–2.27 Å, 1 Na at 2.90 Å
Volume 230.8 Å³ per formula unit, formation energy -1.553 eV/atom

NaSbO3
Space group Pnma (No. 62), 20 atoms in the conventional cell
Cell: a = 5.422 Å, b = 7.622 Å, c = 5.349 Å
Na ×4 at 0.5392 0.7500 0.5084; neighbours 8 O at 2.28–2.67 Å
Sb ×4 at 0.5000 0.5000 0.0000; neighbours 6 O at 1.96 Å
O ×8 at 0.2949 0.9549 0.7028; neighbours 2 Sb at 1.96 Å, 3 Na at 2.30–2.67 Å
O ×4 at 0.9770 0.7500 0.4122; neighbours 2 Sb at 1.97 Å, 2 Na at 2.28–2.43 Å
Volume 55.3 Å³ per formula unit, formation energy -1.825 eV/atom

NaSbO7
Space group Cmc2_1 (No. 36), 36 atoms in the conventional cell
Cell: a = 6.751 Å, b = 12.300 Å, c = 6.192 Å
Na ×4 at 0.5000 0.2221 0.3294; neighbours 6 O at 2.35–3.03 Å
Sb ×4 at 0.0000 0.1291 0.4073; neighbours 5 O at 1.83–2.29 Å
O ×4 at 0.5000 0.4507 0.5128; neighbours 2 O at 1.44 Å, 1 Sb at 2.29 Å, 1 Na at 3.03 Å
O ×8 at 0.7816 0.1860 0.5408; neighbours 1 Sb at 1.83 Å, 2 Na at 2.35–2.58 Å
O ×8 at 0.8345 0.0719 0.1534; neighbours 1 O at 1.44 Å, 1 Sb at 2.05 Å
O ×4 at 0.0000 0.4062 0.3492; neighbours 1 O at 1.20 Å
O ×4 at 0.5000 0.0021 0.3879; neighbours 1 O at 1.20 Å, 1 Na at 2.73 Å
Volume 128.5 Å³ per formula unit, formation energy -0.527 eV/atom

NaSbO3
Space group Pnna (No. 52), 20 atoms in the conventional cell
Cell: a = 5.322 Å, b = 5.377 Å, c = 8.446 Å
Na ×4 at 0.7500 0.0000 0.6819; neighbours 6 O at 2.15–2.46 Å
Sb ×4 at 0.2500 0.0000 0.9038; neighbours 6 O at 1.96–2.02 Å
O ×8 at 0.5674 0.1830 0.9222; neighbours 2 Sb at 1.96–2.02 Å, 2 Na at 2.15–2.46 Å
O ×4 at 0.6196 0.2500 0.2500; neighbours 2 Sb at 1.99 Å, 2 Na at 2.45 Å
Volume 60.4 Å³ per formula unit, formation energy -1.838 eV/atom

NaSb5O13
Space group Cmcm (No. 63), 76 atoms in the conventional cell
Cell: a = 6.551 Å, b = 8.845 Å, c = 16.444 Å
Na ×4 at 0.0000 0.6264 0.2500; neighbours 7 O at 2.54–2.63 Å
Sb ×8 at 0.0000 0.1147 0.5795; neighbours 6 O at 1.91–2.07 Å
Sb ×4 at 0.5000 0.0000 0.5000; neighbours 6 O at 1.89–2.04 Å
Sb ×8 at 0.0000 0.7315 0.8606; neighbours 6 O at 1.90–2.12 Å
O ×16 at 0.7977 0.7695 0.3648; neighbours 2 Sb at 1.91–1.95 Å, 1 Na at 2.63 Å
O ×8 at 0.8109 0.0000 0.5000; neighbours 3 Sb at 2.04–2.07 Å
O ×8 at 0.0000 0.4867 0.1148; neighbours 2 Sb at 1.89–1.97 Å, 1 Na at 2.54 Å
O ×4 at 0.0000 0.3290 0.2500; neighbours 2 Sb at 1.90 Å, 1 Na at 2.63 Å
O ×8 at 0.0000 0.2737 0.4894; neighbours 3 Sb at 2.01–2.12 Å
O ×8 at 0.0000 0.0536 0.1531; neighbours 2 Sb at 1.91 Å
Volume 238.2 Å³ per formula unit, formation energy -1.641 eV/atom

NaSbO3
Space group Fd-3m (No. 227), 80 atoms in the conventional cell, origin choice 2
Cell: a = 10.195 Å
Na ×16 at 0.0000 0.7500 0.2500; neighbours 6 O at 2.53 Å
Sb ×16 at 0.0000 0.7500 0.7500; neighbours 6 O at 1.96 Å
O ×48 at 0.8750 0.8750 0.6738; neighbours 2 Sb at 1.96 Å, 2 Na at 2.53 Å
Volume 66.2 Å³ per formula unit, formation energy -1.839 eV/atom